# Crystal structures of CaZnSi (calculated, ±7 meV/atom)

A) F-43m, 63.1 Å³ per formula unit, energy above the lowest 248 meV/atom; a = 6.318 Å
   Ca (0.500, 0.000, 0.000): 4 Zn at 2.74 Å, 6 Si at 3.16 Å
   Zn (0.250, 0.250, 0.250): 4 Si at 2.74 Å, 4 Ca at 2.74 Å
   Si (0.000, 0.000, 0.000): 4 Zn at 2.74 Å, 6 Ca at 3.16 Å
B) P-6m2, 64.5 Å³ per formula unit, energy above the lowest 55 meV/atom; a = 4.158 Å, c = 4.306 Å
   Ca (0.667, 0.333, 0.500): 6 Si at 3.22 Å, 6 Zn at 3.22 Å, 8 Ca at 4.16–4.31 Å
   Zn (0.000, 0.000, 0.000): 3 Si at 2.40 Å, 6 Ca at 3.22 Å
   Si (0.333, 0.667, 0.000): 3 Zn at 2.40 Å, 6 Ca at 3.22 Å
C) P6_3/mmc, 63.0 Å³ per formula unit, energy above the lowest 0 meV/atom; a = 4.226 Å, c = 8.154 Å
   Ca (0.000, 0.000, 0.500): 6 Zn at 3.18 Å, 6 Si at 3.18 Å, 8 Ca at 4.08–4.23 Å
   Zn (0.333, 0.667, 0.250): 3 Si at 2.44 Å, 6 Ca at 3.18 Å
   Si (0.667, 0.333, 0.250): 3 Zn at 2.44 Å, 6 Ca at 3.18 Å


# Crystal structures of CaZnSn

A) P6_3/mmc, 73.8 Å³ per formula unit, energy above the lowest 21 meV/atom; a = 4.543 Å, c = 8.259 Å
   Ca (0.000, 0.000, 0.000): 6 Zn at 3.34 Å, 6 Sn at 3.34 Å, 2 Ca at 4.13 Å
   Zn (0.667, 0.333, 0.250): 3 Sn at 2.62 Å, 6 Ca at 3.34 Å
   Sn (0.667, 0.333, 0.750): 3 Zn at 2.62 Å, 6 Ca at 3.34 Å
B) P6_3mc, 70.0 Å³ per formula unit, energy above the lowest 0 meV/atom; a = 4.633 Å, c = 7.534 Å
   Ca (0.000, 0.000, 0.247): 6 Zn at 3.04–3.54 Å, 6 Sn at 3.14–3.41 Å, 2 Ca at 3.77 Å
   Zn (0.333, 0.667, 0.054): 4 Sn at 2.76–3.10 Å, 6 Ca at 3.04–3.54 Å
   Sn (0.333, 0.667, 0.465): 4 Zn at 2.76–3.10 Å, 6 Ca at 3.14–3.41 Å